Crystal structure (computed, from a machine-learned potential, ±0.03 eV per atom)

### MgTbSe3
Space group R-3 (No. 148), 30 atoms in the conventional cell
Cell: a = 7.030 Å, c = 18.050 Å
Tb ×6 at 0.3333 0.6667 0.0142; neighbours 6 Se at 2.80–2.85 Å
Mg ×6 at 0.0000 0.0000 0.1527; neighbours 6 Se at 2.64–2.79 Å
Se ×18 at 0.3202 0.0138 0.2475; neighbours 2 Mg at 2.64–2.79 Å, 2 Tb at 2.80–2.85 Å
Volume 128.8 Å³ per formula unit, formation energy -7.08 eV per formula unit
Same arrangement of atoms: MgScS3, MgDySe3, CoAlO3, MgTmS3